Relaxed crystal structure (computed, ±0.7 kcal/mol per atom)

### K2BiCl5O2
Space group Pnma (No. 62), 80 atoms in the conventional cell
Cell: a = 7.956 Å, b = 21.229 Å, c = 12.496 Å
K ×8 at 0.0822 0.0523 0.1803; neighbours 6 Cl at 3.08–3.26 Å, 3 O at 3.11–3.54 Å
K ×4 at 0.2459 0.2500 0.8134; neighbours 2 O at 2.97 Å, 7 Cl at 3.20–3.36 Å
K ×4 at 0.0716 0.2500 0.1777; neighbours 2 O at 3.01 Å, 7 Cl at 3.06–3.57 Å
Bi ×8 at 0.1490 0.1461 0.5007; neighbours 6 Cl at 2.55–2.98 Å
Cl ×8 at 0.3805 0.0655 0.5381; neighbours 1 Bi at 2.56 Å, 2 K at 3.08–3.18 Å
Cl ×8 at 0.9447 0.0651 0.4251; neighbours 1 Bi at 2.55 Å, 2 K at 3.18–3.26 Å
Cl ×4 at 0.9190 0.2500 0.4468; neighbours 2 Bi at 2.94 Å, 3 K at 3.17–3.57 Å
Cl ×4 at 0.3838 0.2500 0.5591; neighbours 2 Bi at 2.98 Å, 3 K at 3.29–3.36 Å
Cl ×8 at 0.2895 0.1532 0.2987; neighbours 1 Bi at 2.77 Å, 4 K at 3.06–3.18 Å
Cl ×8 at 0.0313 0.1421 0.6975; neighbours 1 Bi at 2.63 Å, 2 K at 3.20–3.23 Å
O ×8 at 0.2692 0.0494 0.8326; neighbours 2 K at 3.11–3.54 Å
O ×8 at 0.1526 0.1649 0.9922; neighbours 3 K at 2.97–3.40 Å
Volume 263.8 Å³ per formula unit, formation energy -190 kcal/mol